# Crystal structures (computed, ±0.05 eV/atom)

Na6MgAl4Si13O36
Space group C2 (No. 5), 120 atoms in the conventional cell
Cell: a = 26.868 Å, b = 8.538 Å, c = 5.219 Å, β = 94.00 °
Na ×2; neighbours 8 O at 2.36–2.78 Å
Na ×4; neighbours 8 O at 2.33–2.72 Å
Na ×4; neighbours 8 O at 2.33–2.79 Å
Na ×2; neighbours 8 O at 2.32–2.67 Å
Mg ×2; neighbours 6 O at 1.95–2.14 Å
Al ×4; neighbours 6 O at 1.85–2.01 Å
Al ×4; neighbours 6 O at 1.83–1.98 Å
Si ×4; neighbours 4 O at 1.59–1.64 Å
Si ×4; neighbours 4 O at 1.59–1.64 Å
Si ×4; neighbours 4 O at 1.62–1.63 Å
Si ×4; neighbours 4 O at 1.58–1.64 Å
Si ×2; neighbours 6 O at 1.78–1.84 Å
Si ×4; neighbours 4 O at 1.59–1.64 Å
Si ×4; neighbours 4 O at 1.57–1.65 Å
O ×4; neighbours 2 Si at 1.62 Å, 2 Na at 2.35–2.79 Å
O ×4; neighbours 2 Si at 1.63–1.84 Å, 1 Mg at 2.08 Å, 1 Na at 2.36 Å
O ×4; neighbours 2 Si at 1.63 Å, 2 Na at 2.37–2.79 Å
O ×4; neighbours 1 Si at 1.59 Å, 1 Al at 1.85 Å, 1 Na at 2.40 Å
O ×4; neighbours 1 Si at 1.57 Å, 1 Mg at 1.95 Å, 1 Na at 2.42 Å
O ×4; neighbours 1 Si at 1.63 Å, 2 Al at 1.94–2.00 Å, 1 Na at 2.33 Å
O ×4; neighbours 1 Si at 1.63 Å, 2 Al at 1.92–1.95 Å, 1 Na at 2.33 Å
O ×4; neighbours 2 Si at 1.62–1.65 Å, 2 Na at 2.42–2.67 Å
O ×4; neighbours 2 Si at 1.63 Å, 2 Na at 2.37–2.72 Å
O ×4; neighbours 1 Si at 1.59 Å, 1 Al at 1.87 Å, 1 Na at 2.41 Å
O ×4; neighbours 2 Si at 1.62–1.78 Å, 1 Na at 2.34 Å
O ×4; neighbours 1 Si at 1.58 Å, 1 Al at 1.83 Å, 1 Na at 2.39 Å
O ×4; neighbours 1 Si at 1.63 Å, 2 Al at 1.95–2.01 Å, 1 Na at 2.35 Å
O ×4; neighbours 2 Si at 1.64–1.79 Å, 1 Mg at 2.14 Å, 1 Na at 2.33 Å
O ×4; neighbours 2 Si at 1.62–1.64 Å, 2 Na at 2.35–2.70 Å
O ×4; neighbours 1 Si at 1.64 Å, 2 Al at 1.93–1.98 Å, 1 Na at 2.37 Å
O ×4; neighbours 1 Si at 1.59 Å, 1 Al at 1.85 Å, 1 Na at 2.41 Å
O ×4; neighbours 2 Si at 1.63 Å, 2 Na at 2.32–2.78 Å
Volume 597.1 Å³ per formula unit, formation energy -3.122 eV/atom

BeF4
Space group P1 (No. 1), 20 atoms in the conventional cell
Cell: a = 5.761 Å, b = 6.796 Å, c = 7.368 Å, α = 97.88 °, β = 90.07 °, γ = 90.88 °
Be ×1; neighbours 4 F at 1.52–1.54 Å
Be ×1; neighbours 4 F at 1.52 Å
Be ×1; neighbours 4 F at 1.41–1.70 Å
Be ×1; neighbours 4 F at 1.52–1.54 Å
F ×1; neighbours 1 Be at 1.54 Å
F ×1; neighbours 1 Be at 1.52 Å
F ×1; neighbours 1 Be at 1.59 Å
F ×1; neighbours 1 Be at 1.53 Å
F ×1; neighbours 1 Be at 1.52 Å
F ×1; neighbours 1 Be at 1.52 Å
F ×1; neighbours 1 Be at 1.54 Å
F ×1; neighbours 1 Be at 1.59 Å
F ×1; neighbours 1 Be at 1.53 Å
F ×1; neighbours 1 Be at 1.70 Å
F ×1; neighbours 1 Be at 1.53 Å
F ×1; neighbours 1 Be at 1.53 Å
F ×1; neighbours 1 Be at 1.52 Å
F ×1; neighbours 1 Be at 1.53 Å
F ×1; neighbours 1 Be at 1.41 Å
F ×1; neighbours 1 Be at 1.53 Å
Volume 71.4 Å³ per formula unit, formation energy -1.526 eV/atom

Lu5Rh15B4
Space group P4/mmm (No. 123), 24 atoms in the conventional cell
Cell: a = 4.118 Å, c = 20.160 Å
Lu ×2; neighbours 12 Rh at 2.83–2.92 Å, 6 Lu at 3.89–4.12 Å
Lu ×2; neighbours 12 Rh at 2.90–2.91 Å, 6 Lu at 4.05–4.12 Å
Lu ×1; neighbours 12 Rh at 2.90 Å, 6 Lu at 4.09–4.12 Å
B ×2; neighbours 6 Rh at 2.00–2.16 Å
B ×2; neighbours 6 Rh at 2.06–2.08 Å
Rh ×2; neighbours 1 B at 2.00 Å, 8 Rh at 2.73–2.99 Å, 4 Lu at 2.92 Å
Rh ×2; neighbours 2 B at 2.06–2.16 Å, 8 Rh at 2.86–2.93 Å, 4 Lu at 2.91 Å
Rh ×1; neighbours 2 B at 2.08 Å, 8 Rh at 2.90 Å, 4 Lu at 2.91 Å
Rh ×2; neighbours 8 Rh at 2.73–2.91 Å, 4 Lu at 2.83 Å
Rh ×4; neighbours 2 B at 2.07 Å, 8 Rh at 2.86–2.99 Å, 4 Lu at 2.88 Å
Rh ×4; neighbours 2 B at 2.06 Å, 4 Lu at 2.90 Å, 8 Rh at 2.90–2.93 Å
Volume 341.9 Å³ per formula unit, formation energy -0.773 eV/atom

MgScIr2
Space group Fm-3m (No. 225), 16 atoms in the conventional cell
Cell: a = 6.284 Å
Mg ×4; neighbours 8 Ir at 2.72 Å, 6 Sc at 3.14 Å
Sc ×4; neighbours 8 Ir at 2.72 Å, 6 Mg at 3.14 Å
Ir ×8; neighbours 4 Mg at 2.72 Å, 4 Sc at 2.72 Å, 6 Ir at 3.14 Å
Volume 62.0 Å³ per formula unit, formation energy -0.656 eV/atom